Crystal structure (computed, from a machine-learned potential, ±0.03 eV per atom)

### Rb2YN5O15
Space group P3_121 (No. 152), 69 atoms in the conventional cell
Cell: a = 11.129 Å, c = 9.127 Å
Rb ×3 at 0.7256 0.0000 0.3333; neighbours 11 O at 2.71–3.75 Å
Rb ×3 at 0.0000 0.5446 0.1667; neighbours 10 O at 2.91–3.22 Å
Y ×3 at 0.6721 0.6721 0.0000; neighbours 10 O at 2.37–2.50 Å
N ×6 at 0.4197 0.6745 0.0651; neighbours 3 O at 1.21–1.27 Å
N ×6 at 0.7430 0.6421 0.2959; neighbours 3 O at 1.21–1.28 Å
N ×3 at 0.9220 0.9220 0.0000; neighbours 3 O at 1.21–1.27 Å
O ×6 at 0.9960 0.3695 0.4063; neighbours 1 N at 1.28 Å, 1 Y at 2.43 Å, 2 Rb at 2.91–3.75 Å
O ×6 at 0.3289 0.6395 0.4217; neighbours 1 N at 1.21 Å, 1 Rb at 3.09 Å
O ×6 at 0.7509 0.2150 0.5924; neighbours 1 N at 1.27 Å, 1 Y at 2.50 Å, 2 Rb at 3.22–3.27 Å
O ×6 at 0.6724 0.8282 0.8079; neighbours 1 N at 1.26 Å, 1 Y at 2.47 Å, 1 Rb at 2.91 Å
O ×6 at 0.8167 0.9061 0.0706; neighbours 1 N at 1.27 Å, 1 Y at 2.37 Å, 1 Rb at 2.99 Å
O ×6 at 0.1444 0.3765 0.2461; neighbours 1 N at 1.21 Å, 2 Rb at 3.10–3.17 Å
O ×6 at 0.1423 0.5754 0.6943; neighbours 1 N at 1.27 Å, 1 Y at 2.41 Å, 1 Rb at 2.83 Å
O ×3 at 0.9695 0.0000 0.3333; neighbours 1 N at 1.21 Å, 1 Rb at 2.71 Å
Volume 326.3 Å³ per formula unit, formation energy -24.37 eV per formula unit